Relaxed crystal structure (calculated, machine-learned potential, ±0.05 eV/atom)

### SrMg6C
Space group Amm2 (No. 38), 16 atoms in the conventional cell
Cell: a = 3.441 Å, b = 6.147 Å, c = 18.008 Å
Sr ×2 at 0.0000 0.5000 0.2871; neighbours 12 Mg at 3.25–3.88 Å, 2 Sr at 3.44 Å
Mg ×4 at 0.0000 0.2830 0.0915; neighbours 2 C at 2.26 Å, 8 Mg at 2.67–3.48 Å, 1 Sr at 3.77 Å
Mg ×2 at 0.0000 0.0000 0.3463; neighbours 8 Mg at 3.05–3.44 Å, 2 Sr at 3.25 Å
Mg ×4 at 0.5000 0.7547 0.4594; neighbours 1 C at 2.33 Å, 8 Mg at 2.94–3.44 Å, 2 Sr at 3.88 Å
Mg ×2 at 0.5000 0.0000 0.2063; neighbours 8 Mg at 3.05–3.44 Å, 4 Sr at 3.81 Å
C ×2 at 0.5000 0.5000 0.0582; neighbours 6 Mg at 2.26–2.33 Å
Volume 190.5 Å³ per formula unit, formation energy 0.281 eV/atom